## Crystal structures (calculated, ±1.2 kcal/mol per atom)

### Bi8P6O27
Space group P1 (No. 1), 82 atoms in the conventional cell
Cell: a = 7.118 Å, b = 8.940 Å, c = 21.759 Å, α = 94.10 °, β = 95.45 °, γ = 105.63 °
Bi: neighbours 3 to 7 O at 2.05–2.89 Å
P: neighbours 3 to 4 O at 1.46–1.75 Å, 0 to 1 P at 2.35 Å
O: neighbours 0 to 2 P at 1.46–1.75 Å, 0 to 4 Bi at 2.05–2.89 Å, 0 to 1 O at 1.46–1.54 Å
Volume 660.3 Å³ per formula unit, formation energy -1476 kcal/mol

---

### RbK2Bi
Space group Fm-3m (No. 225), 16 atoms in the conventional cell
Cell: a = 8.601 Å
K ×8 at 0.2500 0.2500 0.2500; neighbours 4 Bi at 3.72 Å, 4 Rb at 3.72 Å, 6 K at 4.30 Å
Rb ×4 at 0.5000 0.0000 0.5000; neighbours 8 K at 3.72 Å, 6 Bi at 4.30 Å
Bi ×4 at 0.5000 0.0000 0.0000; neighbours 8 K at 3.72 Å, 6 Rb at 4.30 Å
Volume 159.1 Å³ per formula unit, formation energy -42 kcal/mol

---

### CoV3O8
Space group P1 (No. 1), 12 atoms in the conventional cell
Cell: a = 3.757 Å, b = 6.304 Å, c = 6.346 Å, α = 105.46 °, β = 90.24 °, γ = 107.25 °
V ×1 at 0.6578 0.1938 0.6997; neighbours 6 O at 1.66–2.12 Å
V ×1 at 0.3872 0.7999 0.2788; neighbours 6 O at 1.61–2.29 Å
V ×1 at 0.6990 0.4136 0.2877; neighbours 6 O at 1.69–2.10 Å
Co ×1 at 0.2958 0.5971 0.6929; neighbours 6 O at 1.95–2.23 Å
O ×1 at 0.8628 0.7425 0.3164; neighbours 3 V at 1.92–1.95 Å
O ×1 at 0.7386 0.4877 0.6313; neighbours 2 V at 1.95–2.10 Å, 2 Co at 1.98–2.00 Å
O ×1 at 0.6425 0.2976 0.0127; neighbours 2 V at 1.69–1.93 Å
O ×1 at 0.5523 0.1058 0.3623; neighbours 3 V at 1.77–2.07 Å
O ×1 at 0.4573 0.9071 0.6548; neighbours 2 V at 1.68–2.29 Å, 1 Co at 1.95 Å
O ×1 at 0.3546 0.7330 0.0142; neighbours 1 V at 1.61 Å, 1 Co at 1.97 Å
O ×1 at 0.2376 0.4899 0.3390; neighbours 3 V at 1.94–2.01 Å, 1 Co at 2.16 Å
O ×1 at 0.1144 0.2321 0.7103; neighbours 2 V at 1.66–2.12 Å, 1 Co at 2.23 Å
Volume 137.7 Å³ per formula unit, formation energy -606 kcal/mol